# Coordination of Tm by S alone, 207 crystal sites (computed, machine-learned potential)

neighbours: 6, 7, 8, other
share: 63%, 21%, 14%, 2%


# Coordination of U by Cl alone, 26 crystal sites

| neighbours | share |
| --- | --- |
| 6 | 65% |
| 9 | 15% |
| 7 | 8% |
| 8 | 8% |
| 4 | 4% |


# Coordination of U by F alone, 83 crystal sites

neighbours	share
9	49%
8	24%
6	13%
7	10%
11	2%
other	1%


# Coordination of U by O alone, 1544 crystal sites

- 6: share 31%
- 7: share 45%
- 8: share 20%
- other: share 4%


# Coordination of U by Se alone, 123 crystal sites

6: share 16%. 7: share 2%. 8: share 69%. 9: share 12%.


# Coordination of V by Cl alone, 33 crystal sites

neighbours,share
6,82%
4,12%
5,6%